## Lowest-energy products of mixtures of solids, 0 K (calculated, from a machine-learned potential)

Sb2Se3 + Na2Se ⟶ 2 NaSbSe2
Formation energies (kcal/mol): Sb2Se3 −32.1; Na2Se −87.7; NaSbSe2 −66.2.
ΔE = 2×(−66.2) − 1×(−32.1) − 1×(−87.7) ≈ −13 ± 6 kcal/mol

PBr3 + Gd ⟶ P + GdBr3
Formation energies (kcal/mol): PBr3 −38; Gd 0; P 0; GdBr3 −194.
ΔE = 1×(0) + 1×(−194) − 1×(−38) − 1×(0) = −156 ± 2 kcal/mol

## Bond lengths by coordination number

bond,neighbours,"average length, median (Å)","average length, middle 80% (Å)",crystals,example
Sb–Se,3,2.61,2.56–2.67,55,AlSb5Se5Cl4
Sb–Se,4,2.74,2.48–2.82,23,KSbP2Se6
Sb–Se,5,2.78,2.76–2.86,11,InSb2Se4Br
Sb–Se,6,2.87,2.85–2.91,11,AgSbSe2